# Relaxed crystal structure (computed, ±0.03 eV per atom)

LiZr2O4
Space group Pmc2_1 (No. 26), 28 atoms in the conventional cell
Cell: a = 6.214 Å, b = 4.989 Å, c = 10.489 Å
Li ×2 at 0.5000 0.7088 0.3874
Li ×2 at 0.0000 0.1683 0.1114
Zr ×4 at 0.7640 0.7123 0.9938
Zr ×2 at 0.0000 0.7023 0.2937
Zr ×2 at 0.5000 0.2109 0.2187
O ×2 at 0.5000 0.5391 0.5582
O ×4 at 0.7171 0.4876 0.3195
O ×2 at 0.0000 0.4634 0.6143
O ×2 at 0.0000 0.0081 0.9394
O ×4 at 0.7541 0.9688 0.1708
O ×2 at 0.5000 0.9337 0.9088
Volume 81.3 Å³ per formula unit, formation energy −22.75 eV per formula unit